Relaxed crystal structure (calculated, machine-learned potential, ±3 kJ/mol per atom)

CdAu2F12
Space group C2/c (No. 15), 60 atoms in the conventional cell
Cell: a = 11.180 Å, b = 8.717 Å, c = 10.016 Å, β = 118.31 °
Cd ×4 at 0.5000 0.6763 0.7500
Au ×8 at 0.7503 0.4964 0.1303
F ×8 at 0.8640 0.9946 0.2741
F ×8 at 0.6395 0.6581 0.9972
F ×8 at 0.1343 0.8516 0.9915
F ×8 at 0.8615 0.5026 0.0380
F ×8 at 0.1322 0.6472 0.2275
F ×8 at 0.8578 0.6588 0.7601
Volume 214.8 Å³ per formula unit, formation energy -1639 kJ/mol